Relaxed crystal structures (computed, from a machine-learned potential, ±1.2 kcal/mol per atom)

### SrMgLa9Ga9O29
Space group P1 (No. 1), 49 atoms in the conventional cell
Cell: a = 5.473 Å, b = 5.493 Å, c = 22.569 Å, α = 83.34 °, β = 83.18 °, γ = 60.51 °
Sr ×1 at 0.9856 0.4037 0.1531; neighbours 10 O at 2.52–3.19 Å
La ×1 at 0.6699 0.1500 0.0438; neighbours 11 O at 2.38–3.26 Å
La ×1 at 0.5417 0.0575 0.3511; neighbours 12 O at 2.43–3.16 Å
La ×1 at 0.2471 0.7318 0.2572; neighbours 11 O at 2.40–3.33 Å
La ×1 at 0.1359 0.6647 0.5496; neighbours 12 O at 2.41–3.12 Å
La ×1 at 0.8454 0.3506 0.4490; neighbours 12 O at 2.40–3.13 Å
La ×1 at 0.7350 0.2676 0.7481; neighbours 12 O at 2.41–3.12 Å
La ×1 at 0.4442 0.9575 0.6486; neighbours 12 O at 2.40–3.13 Å
La ×1 at 0.3434 0.8651 0.9456; neighbours 12 O at 2.45–3.28 Å
La ×1 at 0.0466 0.5612 0.8481; neighbours 12 O at 2.41–3.12 Å
Mg ×1 at 0.6348 0.0809 0.2039; neighbours 5 O at 1.90–2.21 Å
Ga ×1 at 0.3272 0.7456 0.0963; neighbours 5 O at 1.82–2.14 Å
Ga ×1 at 0.8985 0.3960 0.2981; neighbours 6 O at 1.89–2.03 Å
Ga ×1 at 0.4885 0.0076 0.5006; neighbours 6 O at 1.95–1.98 Å
Ga ×1 at 0.1954 0.7046 0.4018; neighbours 6 O at 1.95–2.00 Å
Ga ×1 at 0.0876 0.6120 0.6992; neighbours 6 O at 1.96–1.98 Å
Ga ×1 at 0.7899 0.3118 0.5996; neighbours 6 O at 1.95–1.98 Å
Ga ×1 at 0.6918 0.2092 0.8979; neighbours 6 O at 1.95–2.02 Å
Ga ×1 at 0.3907 0.9149 0.7982; neighbours 6 O at 1.95–1.99 Å
Ga ×1 at 0.0043 0.5006 1.0000; neighbours 6 O at 1.92–2.12 Å
O ×1 at 0.6812 0.7051 0.0671; neighbours 2 Ga at 1.88–2.12 Å, 3 La at 2.41–3.28 Å, 1 Sr at 2.57 Å
O ×1 at 0.1419 0.1436 0.0464; neighbours 2 Ga at 1.94–2.14 Å, 3 La at 2.57–2.90 Å, 1 Sr at 2.77 Å
O ×1 at 0.2580 0.2718 0.2529; neighbours 1 Ga at 1.93 Å, 1 Mg at 2.04 Å, 3 La at 2.51–2.99 Å, 1 Sr at 2.68 Å
O ×1 at 0.6980 0.7105 0.2371; neighbours 1 Mg at 1.96 Å, 1 Ga at 2.01 Å, 3 La at 2.40–3.16 Å, 1 Sr at 2.52 Å
O ×1 at 0.2279 0.6185 0.0356; neighbours 2 Ga at 1.85–1.92 Å, 3 La at 2.50–3.02 Å, 1 Sr at 3.19 Å
O ×1 at 0.9850 0.6215 0.3475; neighbours 2 Ga at 2.00 Å, 4 La at 2.43–3.10 Å
O ×1 at 0.4994 0.3605 0.1368; neighbours 1 Mg at 1.95 Å, 1 Ga at 2.00 Å, 2 La at 2.38–3.33 Å, 2 Sr at 2.69–2.85 Å
O ×1 at 0.8531 0.8874 0.4553; neighbours 2 Ga at 1.96 Å, 4 La at 2.51–2.99 Å
O ×1 at 0.0606 0.9008 0.1574; neighbours 1 Ga at 1.82 Å, 1 Mg at 2.21 Å, 2 La at 2.47–3.26 Å, 2 Sr at 2.58–2.97 Å
O ×1 at 0.3038 0.3367 0.4447; neighbours 2 Ga at 1.96 Å, 4 La at 2.46–3.02 Å
O ×1 at 0.8050 0.1605 0.2622; neighbours 1 Ga at 1.89 Å, 1 Mg at 1.90 Å, 3 La at 2.41–3.12 Å, 1 Sr at 2.96 Å
O ×1 at 0.5709 0.2289 0.5503; neighbours 2 Ga at 1.96 Å, 4 La at 2.41–3.12 Å
O ×1 at 0.0890 0.0690 0.3592; neighbours 2 Ga at 1.95–2.03 Å, 4 La at 2.43–3.05 Å
O ×1 at 0.4569 0.4949 0.6562; neighbours 2 Ga at 1.96–1.98 Å, 4 La at 2.49–3.01 Å
O ×1 at 0.5398 0.5207 0.3496; neighbours 2 Ga at 1.96–2.00 Å, 4 La at 2.54–2.96 Å
O ×1 at 0.9064 0.9456 0.6448; neighbours 2 Ga at 1.96–1.98 Å, 4 La at 2.49–2.99 Å
O ×1 at 0.4051 0.7787 0.4552; neighbours 2 Ga at 1.95 Å, 4 La at 2.40–3.13 Å
O ×1 at 0.1659 0.8266 0.7520; neighbours 2 Ga at 1.96–1.98 Å, 4 La at 2.41–3.12 Å
O ×1 at 0.6736 0.6808 0.5576; neighbours 2 Ga at 1.96 Å, 4 La at 2.47–3.01 Å
O ×1 at 0.0626 0.0971 0.8569; neighbours 2 Ga at 1.95–1.99 Å, 4 La at 2.49–3.02 Å
O ×1 at 0.1217 0.1265 0.5451; neighbours 2 Ga at 1.95 Å, 4 La at 2.49–3.01 Å
O ×1 at 0.5155 0.5531 0.8458; neighbours 2 Ga at 1.96–1.98 Å, 4 La at 2.54–2.94 Å
O ×1 at 0.0097 0.3904 0.6500; neighbours 2 Ga at 1.96 Å, 4 La at 2.40–3.13 Å
O ×1 at 0.7729 0.4116 0.9552; neighbours 2 Ga at 1.97–2.02 Å, 4 La at 2.45–3.09 Å
O ×1 at 0.2666 0.2816 0.7553; neighbours 2 Ga at 1.95 Å, 4 La at 2.51–2.97 Å
O ×1 at 0.7165 0.7282 0.7421; neighbours 2 Ga at 1.95–1.97 Å, 4 La at 2.47–3.03 Å
O ×1 at 0.6163 0.0021 0.8446; neighbours 2 Ga at 1.95 Å, 4 La at 2.41–3.12 Å
O ×1 at 0.8608 0.8622 0.9512; neighbours 2 Ga at 1.98 Å, 4 La at 2.57–2.84 Å
O ×1 at 0.3220 0.3230 0.9396; neighbours 2 Ga at 1.95–1.98 Å, 4 La at 2.45–3.06 Å
Volume 585.1 Å³ per formula unit, formation energy -3466 kcal/mol

### Sr2Mg4La14Ga12O45
Space group P1 (No. 1), 77 atoms in the conventional cell
Cell: a = 5.509 Å, b = 5.525 Å, c = 35.470 Å, α = 87.36 °, β = 86.01 °, γ = 60.15 °
Sr: neighbours 10 O at 2.47–3.25 Å
La: neighbours 9 to 12 O at 2.38–3.16 Å
Mg: neighbours 5 O at 1.89–2.08 Å
Ga: neighbours 5 to 6 O at 1.83–2.11 Å
O: neighbours 0 to 2 Mg at 1.89–2.08 Å, 0 to 2 Ga at 1.83–2.11 Å, 1 to 4 La at 2.38–3.16 Å, 0 to 2 Sr at 2.47–3.25 Å
Volume 934.0 Å³ per formula unit, formation energy -5497 kcal/mol

### La12Ga23MoO56
Space group P1 (No. 1), 92 atoms in the conventional cell
Cell: a = 9.580 Å, b = 9.693 Å, c = 13.111 Å, α = 98.27 °, β = 98.54 °, γ = 94.20 °
La: neighbours 8 O at 2.33–3.18 Å
Ga: neighbours 4 to 6 O at 1.79–2.24 Å
Mo: neighbours 6 O at 1.89–1.93 Å
O: neighbours 1 to 3 Ga at 1.79–2.24 Å, 1 to 3 La at 2.33–3.18 Å, 0 to 1 Mo at 1.89–1.93 Å
Volume 1185.8 Å³ per formula unit, formation energy -5857 kcal/mol

### La2GaN3
Space group C2/c (No. 15), 48 atoms in the conventional cell
Cell: a = 5.669 Å, b = 10.937 Å, c = 11.971 Å, β = 93.64 °
La ×8 at 0.7621 0.2072 0.6512; neighbours 7 N at 2.45–3.22 Å
La ×8 at 0.2595 0.3943 0.5746; neighbours 7 N at 2.48–3.06 Å
Ga ×8 at 0.7302 0.0014 0.8372; neighbours 4 N at 1.91–2.00 Å
N ×8 at 0.7223 0.3996 0.5279; neighbours 1 Ga at 1.97 Å, 5 La at 2.45–3.06 Å
N ×4 at 0.5000 0.4925 0.2500; neighbours 2 Ga at 1.91 Å, 4 La at 2.73–2.79 Å
N ×4 at 0.0000 0.3996 0.7500; neighbours 2 Ga at 1.96 Å, 4 La at 2.64–2.73 Å
N ×8 at 0.8224 0.3219 0.1303; neighbours 1 Ga at 2.00 Å, 5 La at 2.48–3.22 Å
Volume 92.6 Å³ per formula unit, formation energy -162 kcal/mol

### Na3LaGaP3O12
Space group P1 (No. 1), 80 atoms in the conventional cell
Cell: a = 8.923 Å, b = 8.992 Å, c = 12.374 Å, α = 88.88 °, β = 89.46 °, γ = 89.29 °
Na: neighbours 6 to 10 O at 2.19–3.05 Å
La: neighbours 7 to 9 O at 2.32–2.97 Å
Ga: neighbours 6 O at 1.88–2.12 Å
P: neighbours 4 O at 1.50–1.58 Å
O: neighbours 1 P at 1.50–1.58 Å, 0 to 3 Na at 2.19–3.05 Å, 0 to 2 La at 2.32–2.97 Å, 0 to 1 Ga at 1.88–2.12 Å
Volume 248.1 Å³ per formula unit, formation energy -1257 kcal/mol

### Na3LaGaP3O12
Space group P1 (No. 1), 120 atoms in the conventional cell
Cell: a = 8.858 Å, b = 8.912 Å, c = 21.654 Å, α = 89.48 °, β = 88.84 °, γ = 60.73 °
Na: neighbours 6 to 9 O at 2.13–3.03 Å
La: neighbours 8 to 9 O at 2.23–3.33 Å
Ga: neighbours 5 to 6 O at 1.86–2.20 Å
P: neighbours 4 O at 1.49–1.59 Å
O: neighbours 1 P at 1.49–1.59 Å, 0 to 3 Na at 2.13–3.03 Å, 0 to 2 La at 2.23–3.33 Å, 0 to 1 Ga at 1.86–2.20 Å
Volume 248.5 Å³ per formula unit, formation energy -1259 kcal/mol